Crystal structures of KSrCeBiO6 (calculated, ±1.5 kcal/mol)

a) F-43m, 153.6 Å³ per formula unit, relative energy 10.0 kcal/mol; a = 8.502 Å
   K: 12 O at 3.01 Å
   Sr: 12 O at 3.01 Å
   Ce: 6 O at 2.19 Å
   Bi: 6 O at 2.07 Å
   O: 1 Bi at 2.07 Å, 1 Ce at 2.19 Å, 2 Sr at 3.01 Å, 2 K at 3.01 Å
b) Pnn2, 150.7 Å³ per formula unit, relative energy 0.0 kcal/mol; a = 8.483 Å, b = 8.494 Å, c = 8.367 Å
   K: 12 O at 2.81–3.26 Å
   Sr: 8 to 12 O at 2.54–3.19 Å
   Ce: 6 O at 2.21 Å
   Bi: 6 O at 2.08 Å
   O: 1 Bi at 2.08 Å, 1 Ce at 2.21 Å, 1 to 2 Sr at 2.54–3.19 Å, 2 K at 2.81–3.26 Å